## Crystal structures (calculated, from a machine-learned potential, ±0.05 eV per atom)

### Mg6NbCO8
Space group P1 (No. 1), 16 atoms in the conventional cell
Cell: a = 4.119 Å, b = 4.123 Å, c = 9.464 Å, α = 90.08 °, β = 90.08 °, γ = 91.27 °
Mg ×1; neighbours 5 O at 2.07–2.18 Å
Mg ×1; neighbours 6 O at 2.04–2.29 Å
Mg ×1; neighbours 5 O at 2.06–2.27 Å
Mg ×1; neighbours 6 O at 2.06–2.58 Å
Mg ×1; neighbours 5 O at 2.06–2.26 Å
Mg ×1; neighbours 6 O at 2.06–2.59 Å
Nb ×1; neighbours 6 O at 2.06–2.12 Å
C ×1; neighbours 2 O at 1.45 Å
O ×1; neighbours 4 Mg at 2.12 Å, 1 Nb at 2.12 Å
O ×1; neighbours 1 Nb at 2.12 Å, 4 Mg at 2.12 Å
O ×1; neighbours 5 Mg at 2.06 Å
O ×1; neighbours 6 Mg at 2.06–2.26 Å
O ×1; neighbours 2 Nb at 2.06 Å, 3 Mg at 2.07–2.58 Å
O ×1; neighbours 1 C at 1.45 Å, 4 Mg at 2.04–2.28 Å
O ×1; neighbours 2 Nb at 2.06 Å, 3 Mg at 2.08–2.59 Å
O ×1; neighbours 1 C at 1.45 Å, 4 Mg at 2.04–2.29 Å
Volume 160.7 Å³ per formula unit, formation energy −36.76 eV per formula unit

### Mg6NiC
Space group Amm2 (No. 38), 16 atoms in the conventional cell
Cell: a = 3.454 Å, b = 7.825 Å, c = 10.702 Å
Mg ×4; neighbours 2 C at 2.28 Å, 8 Mg at 2.72–3.45 Å, 1 Ni at 2.94 Å
Mg ×2; neighbours 10 Mg at 2.93–3.45 Å
Mg ×4; neighbours 1 C at 2.34 Å, 2 Ni at 2.63 Å, 9 Mg at 2.77–3.45 Å
Mg ×2; neighbours 2 Ni at 2.45 Å, 12 Mg at 2.93–3.45 Å
Ni ×2; neighbours 8 Mg at 2.45–2.94 Å
C ×2; neighbours 6 Mg at 2.28–2.34 Å
Volume 144.6 Å³ per formula unit, formation energy 1.94 eV per formula unit

### Mg14NiC
Space group P1 (No. 1), 16 atoms in the conventional cell
Cell: a = 5.483 Å, b = 6.025 Å, c = 11.206 Å, α = 82.38 °, β = 84.40 °, γ = 65.14 °
Mg ×1; neighbours 2 Ni at 2.67–3.02 Å, 9 Mg at 3.08–3.51 Å
Mg ×1; neighbours 1 C at 2.21 Å, 12 Mg at 3.05–3.37 Å
Mg ×1; neighbours 1 Ni at 2.58 Å, 10 Mg at 3.00–3.29 Å
Mg ×1; neighbours 1 C at 2.17 Å, 12 Mg at 3.02–3.40 Å
Mg ×1; neighbours 1 Ni at 2.54 Å, 11 Mg at 3.00–3.41 Å
Mg ×1; neighbours 1 C at 2.20 Å, 11 Mg at 2.99–3.39 Å
Mg ×1; neighbours 11 Mg at 3.00–3.39 Å
Mg ×1; neighbours 1 C at 2.22 Å, 12 Mg at 3.05–3.45 Å, 1 Ni at 3.25 Å
Mg ×1; neighbours 1 Ni at 2.55 Å, 10 Mg at 2.99–3.51 Å
Mg ×1; neighbours 1 C at 2.16 Å, 12 Mg at 3.05–3.35 Å
Mg ×1; neighbours 1 Ni at 2.56 Å, 9 Mg at 3.01–3.34 Å
Mg ×1; neighbours 1 Ni at 2.48 Å, 11 Mg at 3.01–3.51 Å
Mg ×1; neighbours 11 Mg at 3.07–3.51 Å
Mg ×1; neighbours 1 C at 2.20 Å, 11 Mg at 3.00–3.27 Å
Ni ×1; neighbours 8 Mg at 2.48–3.25 Å
C ×1; neighbours 6 Mg at 2.16–2.22 Å
Volume 332.5 Å³ per formula unit, formation energy 1.33 eV per formula unit

### Mg6NiC
Space group Pm (No. 6), 8 atoms in the conventional cell
Cell: a = 5.676 Å, b = 3.750 Å, c = 6.922 Å, β = 95.03 °
Mg ×1; neighbours 1 C at 2.30 Å, 8 Mg at 2.92–3.18 Å, 1 Ni at 3.09 Å
Mg ×1; neighbours 1 C at 2.29 Å, 2 Ni at 2.78–3.09 Å, 8 Mg at 2.96–3.15 Å
Mg ×1; neighbours 2 C at 2.44 Å, 8 Mg at 2.81–3.45 Å
Mg ×1; neighbours 2 Ni at 2.54 Å, 8 Mg at 2.84–3.31 Å
Mg ×1; neighbours 2 Ni at 2.75 Å, 8 Mg at 2.84–3.18 Å
Mg ×1; neighbours 2 C at 2.31 Å, 2 Ni at 2.53 Å, 8 Mg at 2.81–3.45 Å
Ni ×1; neighbours 1 C at 1.98 Å, 9 Mg at 2.53–3.09 Å
C ×1; neighbours 1 Ni at 1.98 Å, 6 Mg at 2.29–2.44 Å
Volume 146.8 Å³ per formula unit, formation energy 1.32 eV per formula unit